Crystal structures of InSn3 (calculated, ±0.6 kcal/mol)

1) Pm-3m, 104.7 Å³ per formula unit, relative energy 0.1 kcal/mol
   In: 12 Sn at 3.33 Å
   Sn: 4 In at 3.33 Å, 8 Sn at 3.33 Å

2) P6_3/mmc, 103.9 Å³ per formula unit, relative energy 0.0 kcal/mol
   In: 12 Sn at 3.30–3.35 Å
   Sn: 8 Sn at 3.30–3.34 Å, 4 In at 3.30–3.35 Å

3) P-6m2, 103.9 Å³ per formula unit, relative energy 0.2 kcal/mol
   In: 6 In at 3.31 Å, 6 Sn at 3.34 Å
   Sn: 12 Sn at 3.31–3.34 Å
   Sn: 9 Sn at 3.31–3.34 Å, 3 In at 3.34 Å